# Crystal structure (computed, ±0.7 kcal/mol per atom)

### K4NaCl5
Space group I4/m (No. 87), 20 atoms in the conventional cell
Cell: a = 9.640 Å, c = 6.144 Å
K ×8 at 0.9042 0.2991 0.5000; neighbours 6 Cl at 3.03–3.18 Å
Na ×2 at 0.0000 0.0000 0.0000; neighbours 6 Cl at 2.88–3.07 Å
Cl ×8 at 0.7838 0.5934 0.5000; neighbours 1 Na at 2.88 Å, 5 K at 3.07–3.18 Å
Cl ×2 at 0.0000 0.0000 0.5000; neighbours 4 K at 3.03 Å, 2 Na at 3.07 Å
Volume 285.4 Å³ per formula unit, formation energy -512 kcal/mol


# Crystal structures (±0.05 eV per atom)

### SeO2
Space group P4_2/mbc (No. 135), 24 atoms in the conventional cell
Cell: a = 8.289 Å, c = 5.040 Å
Se ×8 at 0.2913 0.3653 0.5000; neighbours 3 O at 1.62–1.79 Å
O ×8 at 0.3269 0.5577 0.5000; neighbours 1 Se at 1.62 Å
O ×8 at 0.1377 0.3623 0.2500; neighbours 2 Se at 1.79 Å
Volume 43.3 Å³ per formula unit, formation energy -2.38 eV per formula unit

---

### Sc11Ga9
Space group Fmmm (No. 69), 160 atoms in the conventional cell
Cell: a = 14.033 Å, b = 15.054 Å, c = 15.059 Å
Sc ×8 at 0.0000 0.6645 0.5000; neighbours 7 Ga at 2.81–3.58 Å, 8 Sc at 3.38–3.42 Å
Sc ×8 at 0.0000 0.5000 0.8261; neighbours 5 Ga at 2.71–3.05 Å, 10 Sc at 3.43–3.63 Å
Sc ×8 at 0.3213 0.5000 0.5000; neighbours 7 Ga at 2.76–3.05 Å, 10 Sc at 3.29–4.04 Å
Sc ×32 at 0.6326 0.8183 0.8870; neighbours 6 Ga at 2.82–3.05 Å, 9 Sc at 3.22–3.88 Å
Sc ×32 at 0.6407 0.6139 0.8251; neighbours 7 Ga at 2.73–3.15 Å, 9 Sc at 3.22–4.04 Å
Ga ×8 at 0.0000 0.5000 0.6237; neighbours 2 Ga at 2.53 Å, 7 Sc at 2.73–3.10 Å
Ga ×8 at 0.1222 0.5000 0.5000; neighbours 4 Ga at 2.53–2.76 Å, 7 Sc at 2.79–3.15 Å
Ga ×16 at 0.8070 0.5000 0.8169; neighbours 1 Ga at 2.57 Å, 8 Sc at 2.71–3.05 Å
Ga ×8 at 0.5000 0.9023 0.0000; neighbours 9 Sc at 2.82–3.58 Å, 1 Ga at 2.94 Å
Ga ×8 at 0.7500 0.7500 0.7500; neighbours 8 Sc at 2.80–2.83 Å
Ga ×16 at 0.7998 0.6681 0.5000; neighbours 2 Ga at 2.76–2.83 Å, 8 Sc at 2.81–3.05 Å
Ga ×8 at 0.0000 0.2500 0.7500; neighbours 8 Sc at 2.96–3.06 Å
Volume 397.7 Å³ per formula unit, formation energy -12.60 eV per formula unit